Lowest-energy products of mixtures of solids, 0 K (computed, from a machine-learned potential)

3 FeCl3 + PCl3 → 2 FeCl2 + FePCl8   −9 ± 3 kcal/mol
NdF3 + Mn: no products of lower energy found
GeF4 + 4 K → Ge + 4 KF   −248 ± 4 kcal/mol

3 FeCl2 + 2 Gd ⟶ 3 Fe + 2 GdCl3   -995 ± 20 kJ/mol
LiBr + PdBr2: no products of lower energy found
LuCl3 + Ta: no products of lower energy found
SnTe + Be ⟶ Sn + BeTe   -51 ± 11 kJ/mol
HfO2 + Au2O3: no products of lower energy found
SnI4 + TaI5: no products of lower energy found
3 MgO + 3 Dy ⟶ Mg3Dy + Dy2O3   -93 ± 17 kJ/mol
TmCl3 + AsCl5: no products of lower energy found

FeCl2 + Tc: no products of lower energy found
ErN + Gd: no products of lower energy found
CdTe + Cr2Te3: no products of lower energy found

Crystal structures (±3 kJ/mol per atom)

### Fe2Cl6O5
Space group P1 (No. 1), 52 atoms in the conventional cell
Cell: a = 6.093 Å, b = 11.449 Å, c = 16.369 Å, α = 87.15 °, β = 88.37 °, γ = 88.61 °
Fe ×1 at 0.3607 0.9693 0.2473; neighbours 4 Cl at 2.14–2.21 Å
Fe ×1 at 0.4877 0.1563 0.7086; neighbours 4 Cl at 2.15–2.34 Å
Fe ×1 at 0.4020 0.5055 0.7531; neighbours 4 Cl at 2.15–2.31 Å
Fe ×1 at 0.5256 0.4434 0.2293; neighbours 4 Cl at 2.16–2.26 Å
Fe ×1 at 0.7312 0.8214 0.6021; neighbours 2 O at 1.59 Å, 2 Cl at 2.07–2.09 Å
Fe ×1 at 0.2843 0.2052 0.0117; neighbours 4 O at 1.59–1.78 Å, 1 Cl at 2.80 Å
Fe ×1 at 0.8668 0.7478 0.9823; neighbours 4 O at 1.58–1.81 Å, 1 Cl at 2.87 Å
Fe ×1 at 0.1732 0.3023 0.4857; neighbours 4 O at 1.59–1.77 Å, 1 Cl at 2.87 Å
Cl ×1 at 0.7045 0.9946 0.2058; neighbours 1 Fe at 2.20 Å
Cl ×1 at 0.2452 0.0234 0.7226; neighbours 1 Fe at 2.15 Å
Cl ×1 at 0.7595 0.5053 0.7438; neighbours 1 Fe at 2.18 Å
Cl ×1 at 0.1669 0.4439 0.2313; neighbours 1 Fe at 2.18 Å
Cl ×1 at 0.1914 0.1413 0.2325; neighbours 1 Fe at 2.21 Å
Cl ×1 at 0.7632 0.8408 0.7263; neighbours 1 Fe at 2.07 Å
Cl ×1 at 0.2728 0.3281 0.7168; neighbours 2 Fe at 2.31–2.34 Å
Cl ×1 at 0.6414 0.6160 0.1955; neighbours 1 Fe at 2.16 Å
Cl ×1 at 0.2121 0.8454 0.1735; neighbours 1 Fe at 2.14 Å
Cl ×1 at 0.6480 0.1592 0.5876; neighbours 1 Fe at 2.18 Å
Cl ×1 at 0.2587 0.6398 0.6715; neighbours 1 Fe at 2.17 Å
Cl ×1 at 0.6490 0.3157 0.1370; neighbours 1 Fe at 2.26 Å
Cl ×1 at 0.3573 0.9247 0.3792; neighbours 1 Fe at 2.19 Å
Cl ×1 at 0.7224 0.1520 0.8048; neighbours 1 Fe at 2.16 Å
Cl ×1 at 0.3003 0.5240 0.8789; neighbours 1 Fe at 2.15 Å
Cl ×1 at 0.6468 0.3729 0.3467; neighbours 1 Fe at 2.19 Å
Cl ×1 at 0.3034 0.6299 0.4807; neighbours 1 O at 1.55 Å
Cl ×1 at 0.7532 0.3829 0.9778; neighbours 1 O at 1.50 Å
Cl ×1 at 0.3607 0.9064 0.9273; neighbours 1 O at 1.72 Å
Cl ×1 at 0.8445 0.0653 0.3998; neighbours 1 O at 1.54 Å
Cl ×1 at 0.0031 0.9003 0.5435; neighbours 1 Fe at 2.09 Å
Cl ×1 at 0.8945 0.0819 0.0066; neighbours 1 O at 1.66 Å, 1 Fe at 2.80 Å
Cl ×1 at 0.1316 0.5910 0.0824; neighbours 1 O at 1.66 Å, 1 Fe at 2.87 Å
Cl ×1 at 0.8702 0.4356 0.5832; neighbours 1 O at 1.66 Å, 1 Fe at 2.87 Å
O ×1 at 0.8240 0.1298 0.3152; neighbours 1 Cl at 1.54 Å
O ×1 at 0.1905 0.8196 0.8752; neighbours 1 O at 1.37 Å, 1 Cl at 1.72 Å
O ×1 at 0.8764 0.3756 0.8973; neighbours 1 Cl at 1.50 Å
O ×1 at 0.3141 0.6211 0.3866; neighbours 1 Cl at 1.55 Å
O ×1 at 0.8663 0.7685 0.3455; neighbours 1 O at 1.21 Å
O ×1 at 0.0807 0.1518 0.9480; neighbours 1 Cl at 1.66 Å, 1 Fe at 1.78 Å
O ×1 at 0.1301 0.6914 0.0053; neighbours 1 Cl at 1.66 Å, 1 Fe at 1.76 Å
O ×1 at 0.9323 0.3910 0.4905; neighbours 1 Cl at 1.66 Å, 1 Fe at 1.77 Å
O ×1 at 0.8118 0.6904 0.3934; neighbours 1 O at 1.21 Å
O ×1 at 0.4345 0.2694 0.9404; neighbours 1 Fe at 1.62 Å
O ×1 at 0.9750 0.8397 0.8983; neighbours 1 O at 1.37 Å, 1 Fe at 1.81 Å
O ×1 at 0.1882 0.2781 0.3903; neighbours 1 Fe at 1.60 Å
O ×1 at 0.7467 0.6874 0.5812; neighbours 1 Fe at 1.59 Å
O ×1 at 0.1610 0.2965 0.0680; neighbours 1 Fe at 1.59 Å
O ×1 at 0.7790 0.8282 0.0521; neighbours 1 Fe at 1.58 Å
O ×1 at 0.1341 0.1868 0.5421; neighbours 1 Fe at 1.59 Å
O ×1 at 0.5144 0.8839 0.5686; neighbours 1 Fe at 1.59 Å
O ×1 at 0.4069 0.0949 0.0541; neighbours 1 Fe at 1.59 Å
O ×1 at 0.7290 0.6459 0.9491; neighbours 1 Fe at 1.58 Å
O ×1 at 0.3730 0.3784 0.5121; neighbours 1 Fe at 1.60 Å
Volume 284.9 Å³ per formula unit, formation energy -397 kJ/mol

---

### FeCl3O6
Space group P1 (No. 1), 10 atoms in the conventional cell
Cell: a = 3.866 Å, b = 6.221 Å, c = 7.986 Å, α = 104.02 °, β = 100.78 °, γ = 95.26 °
Fe ×1 at 0.9508 0.0051 0.8799; neighbours 5 O at 1.90–2.52 Å, 1 Cl at 2.16 Å
Cl ×1 at 0.8059 0.7468 0.6327; neighbours 1 Fe at 2.16 Å
Cl ×1 at 0.1998 0.2962 0.3310; neighbours 1 Cl at 2.00 Å
Cl ×1 at 0.4165 0.0827 0.4557; neighbours 1 Cl at 2.00 Å
O ×1 at 0.1172 0.3064 0.8937; neighbours 1 O at 1.39 Å, 1 Fe at 1.90 Å
O ×1 at 0.4993 0.0721 0.9531; neighbours 1 O at 1.47 Å, 2 Fe at 1.99–2.07 Å
O ×1 at 0.0208 0.7885 0.0568; neighbours 1 O at 1.31 Å, 1 Fe at 2.17 Å
O ×1 at 0.7604 0.6326 0.2226; neighbours 1 O at 1.24 Å
O ×1 at 0.7479 0.7655 0.1296; neighbours 2 O at 1.24–1.31 Å
O ×1 at 0.4813 0.3043 0.9449; neighbours 2 O at 1.39–1.47 Å, 1 Fe at 2.52 Å
Volume 181.1 Å³ per formula unit, formation energy -79 kJ/mol

---

### Fe6ClO12
Space group I4/m (No. 87), 76 atoms in the conventional cell
Cell: a = 10.334 Å, c = 8.315 Å
Fe ×8 at 0.1681 0.3547 0.0000; neighbours 6 O at 1.85–2.14 Å
Fe ×16 at 0.1659 0.3534 0.3328; neighbours 6 O at 1.84–2.17 Å
Cl ×4 at 0.0000 0.0000 0.1192; neighbours 1 Cl at 1.98 Å
O ×16 at 0.1494 0.7859 0.6675; neighbours 3 Fe at 1.85–2.17 Å
O ×8 at 0.1540 0.7825 0.0000; neighbours 3 Fe at 1.84–2.14 Å
O ×16 at 0.1603 0.5489 0.6657; neighbours 3 Fe at 1.85–2.02 Å
O ×8 at 0.1614 0.5481 0.0000; neighbours 3 Fe at 1.85–2.00 Å
Volume 222.0 Å³ per formula unit, formation energy -2102 kJ/mol

---

### Pb4Fe3ClO8
Space group P4/mmm (No. 123), 16 atoms in the conventional cell
Cell: a = 3.902 Å, c = 15.137 Å
Fe ×2 at 0.5000 0.5000 0.7575; neighbours 5 O at 1.85–2.01 Å
Fe ×1 at 0.5000 0.5000 0.5000; neighbours 6 O at 1.95–2.05 Å
Pb ×2 at 0.0000 0.0000 0.6165; neighbours 8 O at 2.63–2.77 Å
Pb ×2 at 0.0000 0.0000 0.1188; neighbours 4 O at 2.39 Å, 4 Cl at 3.29 Å
Cl ×1 at 0.5000 0.5000 0.0000; neighbours 8 Pb at 3.29 Å
O ×2 at 0.5000 0.0000 0.5000; neighbours 2 Fe at 1.95 Å, 4 Pb at 2.63 Å
O ×2 at 0.5000 0.5000 0.6352; neighbours 2 Fe at 1.85–2.05 Å, 4 Pb at 2.77 Å
O ×4 at 0.0000 0.5000 0.7899; neighbours 2 Fe at 2.01 Å, 2 Pb at 2.39 Å
Volume 230.4 Å³ per formula unit, formation energy -2164 kJ/mol

---

### Rb2FeCl5O
Space group P2_1/c (No. 14), 36 atoms in the conventional cell
Cell: a = 6.995 Å, b = 13.405 Å, c = 12.124 Å, β = 123.96 °
Rb ×4 at 0.7099 0.3674 0.5076; neighbours 1 O at 3.02 Å, 10 Cl at 3.35–3.60 Å
Rb ×4 at 0.8062 0.6364 0.0039; neighbours 10 Cl at 3.30–3.54 Å, 1 O at 3.71 Å
Fe ×4 at 0.5108 0.1260 0.2642; neighbours 1 O at 2.03 Å, 5 Cl at 2.27–2.53 Å
Cl ×4 at 0.2044 0.2363 0.2506; neighbours 1 Fe at 2.53 Å, 4 Rb at 3.30–3.60 Å
Cl ×4 at 0.6909 0.2614 0.2504; neighbours 1 Fe at 2.27 Å, 4 Rb at 3.36–3.51 Å
Cl ×4 at 0.7176 0.0003 0.2493; neighbours 1 Fe at 2.29 Å, 4 Rb at 3.34–3.50 Å
Cl ×4 at 0.6834 0.1086 0.4882; neighbours 1 Fe at 2.29 Å, 4 Rb at 3.37–3.54 Å
Cl ×4 at 0.7843 0.8883 0.9818; neighbours 1 Fe at 2.51 Å, 4 Rb at 3.36–3.54 Å
O ×4 at 0.2008 0.0649 0.2027; neighbours 1 Fe at 2.03 Å, 2 Rb at 3.02–3.71 Å
Volume 235.7 Å³ per formula unit, formation energy -1127 kJ/mol

---

### FeSClO10
Space group P2_1/c (No. 14), 52 atoms in the conventional cell
Cell: a = 9.903 Å, b = 7.075 Å, c = 12.972 Å, β = 115.00 °
Fe ×4 at 0.3140 0.1129 0.5701; neighbours 4 O at 1.58–1.76 Å, 1 Cl at 2.90 Å
S ×4 at 0.2126 0.8900 0.7121; neighbours 4 O at 1.43–1.70 Å
Cl ×4 at 0.1789 0.0064 0.3317; neighbours 1 O at 1.63 Å, 1 Fe at 2.90 Å
O ×4 at 0.9707 0.3567 0.5797; neighbours 1 O at 1.20 Å
O ×4 at 0.2278 0.1753 0.4254; neighbours 1 Cl at 1.63 Å, 1 Fe at 1.76 Å
O ×4 at 0.4639 0.0033 0.5952; neighbours 1 Fe at 1.58 Å
O ×4 at 0.3227 0.2929 0.6443; neighbours 1 Fe at 1.58 Å
O ×4 at 0.1825 0.9624 0.5793; neighbours 1 S at 1.70 Å, 1 Fe at 1.72 Å
O ×4 at 0.4852 0.5741 0.5158; neighbours 1 O at 1.21 Å
O ×4 at 0.3646 0.8279 0.7597; neighbours 1 S at 1.43 Å
O ×4 at 0.1016 0.7426 0.6835; neighbours 1 S at 1.45 Å
O ×4 at 0.1816 0.0587 0.7594; neighbours 1 S at 1.43 Å
O ×4 at 0.1519 0.5785 0.4730; neighbours 1 O at 1.20 Å
Volume 205.9 Å³ per formula unit, formation energy -557 kJ/mol

Lowest-energy products of mixtures of solids, 0 K

4 FeCl3 + 3 Th = 4 Fe + 3 ThCl4
Formation energies (kJ/mol): FeCl3 -409; Th 0; Fe 0; ThCl4 -1201.
ΔE = 4×(0) + 3×(-1201) − 4×(-409) − 3×(0) = -1967 ± 40 kJ/mol

GeF4 + SrF2: no products of lower energy found

DyBr3 + SbBr3: no products of lower energy found

BeTe + PtTe2: no products of lower energy found

GdN + HoN: no products of lower energy found

Ho2O3 + BaO = BaHo2O4
Formation energies (kJ/mol): Ho2O3 -1888; BaO -553; BaHo2O4 -2470.
ΔE = 1×(-2470) − 1×(-1888) − 1×(-553) = -29 ± 11 kJ/mol

Bond lengths by coordination number

- Fe–Cl: neighbours 4, average length, median 2.20 Å, average length, middle 80% 2.19–2.30 Å, crystals 27, example FeSCl7
- Co–Cl: neighbours 4, average length, median 2.27 Å, average length, middle 80% 2.12–2.28 Å, crystals 18, example K2CoCl4
- Ni–Cl: neighbours 4, average length, median 2.34 Å, average length, middle 80% 2.19–2.39 Å, crystals 13, example Ni6Cl7
- Cu–Cl: neighbours 4, average length, median 2.34 Å, average length, middle 80% 2.24–2.41 Å, crystals 35, example CuAlCl4
- Zn–Cl: neighbours 4, average length, median 2.27 Å, average length, middle 80% 2.26–2.29 Å, crystals 49, example Li2ZnCl4

Coordination of Fe by Cl alone, 103 crystal sites

- 6: share 62%
- 4: share 36%
- other: share 2%

Lowest-energy products of mixtures of solids, 0 K

2 FeCl3 + 3 Mn = 2 Fe + 3 MnCl2   -159 ± 5 kcal/mol
SnSe + PbSe2 = PbSe + SnSe2   -8 ± 3 kcal/mol
3 ZrSe2 + 4 Sm = 4 SmSe + Zr2Se + ZrSe   -251 ± 11 kcal/mol
Pr2Se3 + 2 Cs = Cs2Se + 2 PrSe   -33 ± 6 kcal/mol